## Relaxed crystal structures (computed, machine-learned potential, ±1.2 kcal/mol per atom)

MnNiGe
Space group P6_3/mmc (No. 194), 6 atoms in the conventional cell
Cell: a = 4.076 Å, c = 5.389 Å
Mn ×2 at 0.0000 0.0000 0.5000; neighbours 2 Mn at 2.69 Å, 6 Ge at 2.71 Å, 6 Ni at 2.71 Å
Ni ×2 at 0.3333 0.6667 0.7500; neighbours 5 Ge at 2.35–2.69 Å, 6 Mn at 2.71 Å
Ge ×2 at 0.6667 0.3333 0.7500; neighbours 5 Ni at 2.35–2.69 Å, 6 Mn at 2.71 Å
Volume 38.8 Å³ per formula unit, formation energy -22 kcal/mol

Mn6Ni16Ge7
Space group Fm-3m (No. 225), 116 atoms in the conventional cell
Cell: a = 11.321 Å
Mn ×24 at 0.5000 0.5000 0.6966; neighbours 8 Ni at 2.69–2.82 Å, 4 Ge at 2.89 Å, 4 Mn at 3.15 Å
Ni ×32 at 0.1183 0.1183 0.8817; neighbours 4 Ge at 2.32–2.50 Å, 6 Ni at 2.55–2.68 Å, 3 Mn at 2.82 Å
Ni ×32 at 0.3331 0.3331 0.6669; neighbours 3 Ge at 2.31 Å, 6 Ni at 2.55–2.66 Å, 3 Mn at 2.69 Å
Ge ×4 at 0.5000 0.5000 0.0000; neighbours 8 Ni at 2.32 Å
Ge ×24 at 0.7500 0.2500 0.5000; neighbours 8 Ni at 2.31–2.50 Å, 4 Mn at 2.89 Å
Volume 362.7 Å³ per formula unit, formation energy -231 kcal/mol

MnNiGe
Space group Pnma (No. 62), 12 atoms in the conventional cell
Cell: a = 6.077 Å, b = 3.681 Å, c = 7.073 Å
Mn ×4 at 0.4697 0.7500 0.3227; neighbours 5 Ge at 2.56–2.64 Å, 6 Ni at 2.79–2.89 Å, 6 Mn at 3.13–3.68 Å
Ni ×4 at 0.1427 0.2500 0.4405; neighbours 4 Ge at 2.33–2.38 Å, 2 Ni at 2.66 Å, 6 Mn at 2.79–2.89 Å
Ge ×4 at 0.2587 0.2500 0.1267; neighbours 4 Ni at 2.33–2.38 Å, 5 Mn at 2.56–2.64 Å
Volume 39.6 Å³ per formula unit, formation energy -23 kcal/mol

MnNi2Ge
Space group Fm-3m (No. 225), 16 atoms in the conventional cell
Cell: a = 5.791 Å
Mn ×4 at 0.0000 0.0000 0.0000; neighbours 8 Ni at 2.51 Å, 6 Ge at 2.90 Å
Ni ×8 at 0.2500 0.2500 0.7500; neighbours 4 Ge at 2.51 Å, 4 Mn at 2.51 Å, 6 Ni at 2.90 Å
Ge ×4 at 0.5000 0.5000 0.5000; neighbours 8 Ni at 2.51 Å, 6 Mn at 2.90 Å
Volume 48.5 Å³ per formula unit, formation energy -29 kcal/mol

MnNiGe
Space group P-3m1 (No. 164), 6 atoms in the conventional cell
Cell: a = 4.045 Å, c = 5.598 Å
Mn ×2 at 0.3333 0.6667 0.1656; neighbours 6 Ge at 2.51–2.99 Å, 5 Ni at 2.59–3.01 Å, 3 Mn at 2.98 Å
Ni ×2 at 0.6667 0.3333 0.3714; neighbours 3 Ge at 2.44 Å, 5 Mn at 2.59–3.01 Å, 3 Ni at 2.74 Å
Ge ×1 at 0.0000 0.0000 0.0000; neighbours 6 Mn at 2.51 Å, 2 Ge at 2.80 Å
Ge ×1 at 0.0000 0.0000 0.5000; neighbours 6 Ni at 2.44 Å, 2 Ge at 2.80 Å, 6 Mn at 2.99 Å
Volume 39.6 Å³ per formula unit, formation energy -11 kcal/mol

MnNiGe
Space group F-43m (No. 216), 12 atoms in the conventional cell
Cell: a = 5.597 Å
Mn ×4 at 0.0000 0.0000 0.5000; neighbours 4 Ni at 2.42 Å, 6 Ge at 2.80 Å
Ni ×4 at 0.7500 0.7500 0.2500; neighbours 4 Mn at 2.42 Å, 4 Ge at 2.42 Å
Ge ×4 at 0.0000 0.5000 0.5000; neighbours 4 Ni at 2.42 Å, 6 Mn at 2.80 Å
Volume 43.8 Å³ per formula unit, formation energy -14 kcal/mol